## Crystal structure (calculated, machine-learned potential, ±0.03 eV per atom)

### Ba3ErRu2O9
Space group P6_3/mmc (No. 194), 30 atoms in the conventional cell
Cell: a = 5.852 Å, c = 14.387 Å
Ba ×2; neighbours 12 O at 2.93 Å
Ba ×4; neighbours 12 O at 2.88–3.07 Å
Er ×2; neighbours 6 O at 2.18 Å
Ru ×4; neighbours 6 O at 1.93–2.01 Å, 1 Ru at 2.50 Å
O ×6; neighbours 2 Ru at 2.01 Å, 4 Ba at 2.88–2.93 Å
O ×12; neighbours 1 Ru at 1.93 Å, 1 Er at 2.18 Å, 4 Ba at 2.93–3.07 Å
Volume 213.3 Å³ per formula unit, formation energy -37.45 eV per formula unit


## Crystal structures (±0.05 eV/atom)

### TbSmIr2
Space group Fm-3m (No. 225), 16 atoms in the conventional cell
Cell: a = 6.858 Å
Tb ×4 at 0.0000 0.5000 0.0000; neighbours 8 Ir at 2.97 Å, 6 Sm at 3.43 Å, 12 Tb at 4.85 Å
Sm ×4 at 0.0000 0.5000 0.5000; neighbours 8 Ir at 2.97 Å, 6 Tb at 3.43 Å, 12 Sm at 4.85 Å
Ir ×8 at 0.7500 0.2500 0.2500; neighbours 4 Tb at 2.97 Å, 4 Sm at 2.97 Å, 6 Ir at 3.43 Å
Volume 80.6 Å³ per formula unit, formation energy -0.684 eV/atom

### Ba2MnO4
Space group Imm2 (No. 44), 14 atoms in the conventional cell
Cell: a = 3.905 Å, b = 13.121 Å, c = 3.952 Å
Ba ×4 at 0.5000 0.8561 0.5018; neighbours 9 O at 2.71–2.78 Å
Mn ×2 at 0.0000 0.0000 0.0153; neighbours 6 O at 1.86–2.10 Å
O ×2 at 0.5000 0.0000 0.9935; neighbours 2 Mn at 1.95 Å, 4 Ba at 2.71–2.76 Å
O ×4 at 0.5000 0.6464 0.4998; neighbours 1 Mn at 1.92 Å, 5 Ba at 2.75–2.78 Å
O ×2 at 0.0000 0.0000 0.4849; neighbours 2 Mn at 1.86–2.10 Å, 4 Ba at 2.72 Å
Volume 101.2 Å³ per formula unit, formation energy -2.652 eV/atom

### Li2Fe3Nb2O10
Space group P1 (No. 1), 17 atoms in the conventional cell
Cell: a = 5.094 Å, b = 5.221 Å, c = 7.752 Å, α = 99.43 °, β = 107.82 °, γ = 101.51 °
Li ×1 at 0.7576 0.4875 0.4112; neighbours 4 O at 1.92–2.03 Å
Li ×1 at 0.2666 0.4657 0.6137; neighbours 4 O at 1.92–2.07 Å
Nb ×1 at 0.7686 0.0682 0.6964; neighbours 6 O at 1.86–2.15 Å
Nb ×1 at 0.2559 0.8871 0.3279; neighbours 6 O at 1.85–2.16 Å
Fe ×1 at 0.5116 0.9766 0.0109; neighbours 6 O at 1.96–2.09 Å
Fe ×1 at 0.8968 0.6512 0.8987; neighbours 6 O at 1.98–2.31 Å
Fe ×1 at 0.1295 0.3122 0.1201; neighbours 6 O at 1.96–2.23 Å
O ×1 at 0.9118 0.4142 0.6666; neighbours 1 Nb at 1.89 Å, 2 Li at 1.95–2.03 Å, 1 Fe at 2.04 Å
O ×1 at 0.4646 0.1862 0.2330; neighbours 1 Li at 1.92 Å, 2 Fe at 1.96–1.99 Å, 1 Nb at 2.07 Å
O ×1 at 0.3498 0.1119 0.5617; neighbours 2 Nb at 1.85–2.15 Å, 1 Li at 1.98 Å
O ×1 at 0.7405 0.2889 0.9470; neighbours 3 Fe at 1.99–2.04 Å, 1 Nb at 2.15 Å
O ×1 at 0.9167 0.9448 0.1622; neighbours 1 Nb at 1.92 Å, 3 Fe at 2.09–2.31 Å
O ×1 at 0.1159 0.0282 0.8678; neighbours 1 Nb at 1.93 Å, 3 Fe at 2.08–2.23 Å
O ×1 at 0.2933 0.6630 0.0806; neighbours 3 Fe at 1.97–2.06 Å, 1 Nb at 2.16 Å
O ×1 at 0.6725 0.8420 0.4618; neighbours 2 Nb at 1.86–2.14 Å, 1 Li at 1.99 Å
O ×1 at 0.5512 0.7729 0.7893; neighbours 1 Li at 1.92 Å, 2 Fe at 1.96–1.98 Å, 1 Nb at 2.07 Å
O ×1 at 0.1090 0.5357 0.3504; neighbours 1 Nb at 1.90 Å, 2 Li at 1.97–2.07 Å, 1 Fe at 2.01 Å
Volume 186.7 Å³ per formula unit, formation energy -2.251 eV/atom

### La2SO6
Space group C2/c (No. 15), 36 atoms in the conventional cell
Cell: a = 14.317 Å, b = 4.264 Å, c = 8.336 Å, β = 107.07 °
La ×8 at 0.1667 0.5064 0.0833; neighbours 9 O at 2.37–3.39 Å
S ×4 at 0.0000 0.0556 0.7500; neighbours 4 O at 1.47 Å
O ×8 at 0.4112 0.6372 0.2069; neighbours 1 S at 1.47 Å, 3 La at 2.80–3.39 Å
O ×8 at 0.2530 0.4873 0.8766; neighbours 4 La at 2.37–2.42 Å
O ×8 at 0.4990 0.7597 0.6057; neighbours 1 S at 1.48 Å, 2 La at 2.65 Å
Volume 121.6 Å³ per formula unit, formation energy -3.039 eV/atom

### RbK2YCl6
Space group Fm-3m (No. 225), 40 atoms in the conventional cell
Cell: a = 11.240 Å
K ×8 at 0.2500 0.7500 0.2500; neighbours 12 Cl at 3.98 Å
Rb ×4 at 0.5000 0.0000 0.0000; neighbours 6 Cl at 3.02 Å
Y ×4 at 0.0000 0.5000 0.5000; neighbours 6 Cl at 2.60 Å
Cl ×24 at 0.2315 0.0000 0.0000; neighbours 1 Y at 2.60 Å, 1 Rb at 3.02 Å, 4 K at 3.98 Å
Volume 355.0 Å³ per formula unit, formation energy -2.345 eV/atom
Same arrangement of atoms: K2CuLaCl6, Cs2AgTaCl6, Sr2InBiO6, K2CuBiBr6

### NaDy3Ti2Sb2O14
Space group P2/c (No. 13), 44 atoms in the conventional cell
Cell: a = 7.224 Å, b = 7.174 Å, c = 12.442 Å, β = 125.11 °
Na ×2 at 0.5000 0.0000 0.5000; neighbours 8 O at 2.30–2.64 Å
Dy ×2 at 0.0000 0.2350 0.7500; neighbours 8 O at 2.18–2.63 Å
Dy ×2 at 0.5000 0.2451 0.7500; neighbours 8 O at 2.17–2.52 Å
Dy ×2 at 0.5000 0.5000 0.5000; neighbours 8 O at 2.18–2.54 Å
Ti ×2 at 0.0000 0.2604 0.2500; neighbours 6 O at 1.92–1.98 Å
Ti ×2 at 0.0000 0.5000 0.0000; neighbours 6 O at 1.93–1.96 Å
Sb ×2 at 0.5000 0.2546 0.2500; neighbours 6 O at 1.95–1.97 Å
Sb ×2 at 0.0000 0.0000 0.5000; neighbours 6 O at 1.94–1.98 Å
O ×4 at 0.3671 0.2605 0.8681; neighbours 3 Dy at 2.17 Å, 1 Na at 2.30 Å
O ×4 at 0.9419 0.0499 0.1317; neighbours 1 Sb at 1.94 Å, 1 Ti at 1.98 Å, 1 Dy at 2.41 Å, 1 Na at 2.64 Å
O ×4 at 0.3234 0.2685 0.3232; neighbours 1 Sb at 1.95 Å, 1 Ti at 1.96 Å, 1 Dy at 2.45 Å, 1 Na at 2.64 Å
O ×4 at 0.3285 0.0459 0.1288; neighbours 2 Sb at 1.97 Å, 1 Dy at 2.45 Å, 1 Na at 2.55 Å
O ×4 at 0.9238 0.5491 0.6224; neighbours 2 Ti at 1.92 Å, 2 Dy at 2.54–2.63 Å
O ×4 at 0.9219 0.7501 0.4223; neighbours 1 Sb at 1.96 Å, 1 Ti at 1.96 Å, 2 Dy at 2.51 Å
O ×4 at 0.3255 0.5437 0.6234; neighbours 1 Ti at 1.96 Å, 1 Sb at 1.97 Å, 2 Dy at 2.50–2.52 Å
Volume 263.7 Å³ per formula unit, formation energy -3.014 eV/atom

### ReH8N2Cl6
Space group Fm-3m (No. 225), 68 atoms in the conventional cell
Cell: a = 9.778 Å
Re ×4 at 0.0000 0.5000 0.5000; neighbours 6 Cl at 2.36 Å
H ×32 at 0.3104 0.8104 0.1896; neighbours 1 N at 1.02 Å
N ×8 at 0.2500 0.7500 0.2500; neighbours 4 H at 1.02 Å
Cl ×24 at 0.0000 0.0000 0.7590; neighbours 1 Re at 2.36 Å
Volume 233.7 Å³ per formula unit, formation energy -0.732 eV/atom
Same arrangement of atoms: PtH8N2Cl6, ReH8N2Br6, SnH8N2Cl6

### CoNb4C2S4
Space group P2/m (No. 10), 11 atoms in the conventional cell
Cell: a = 5.702 Å, b = 3.303 Å, c = 8.575 Å, β = 102.65 °
Nb ×2 at 0.8734 0.5000 0.1377; neighbours 3 C at 2.20–2.24 Å, 3 S at 2.50–2.53 Å
Nb ×2 at 0.3842 0.0000 0.1373; neighbours 3 C at 2.21–2.25 Å, 3 S at 2.51–2.54 Å
Co ×1 at 0.5000 0.0000 0.5000; neighbours 6 S at 2.36 Å
C ×1 at 0.0000 0.0000 0.0000; neighbours 6 Nb at 2.24 Å
C ×1 at 0.5000 0.5000 0.0000; neighbours 6 Nb at 2.20 Å
S ×2 at 0.7261 0.5000 0.6651; neighbours 2 Co at 2.37 Å, 3 Nb at 2.53–2.54 Å
S ×2 at 0.2193 0.0000 0.6650; neighbours 1 Co at 2.36 Å, 3 Nb at 2.50 Å
Volume 157.6 Å³ per formula unit, formation energy -0.959 eV/atom